## Bond lengths by coordination number (calculated, from a machine-learned potential)

bond,neighbours,"average length, median (Å)","average length, middle 80% (Å)",crystals,example
Sc–O,8,2.21,2.19–2.25,19,Cu2ScO4
Ti–O,8,2.19,2.06–2.39,9,TiH8C4NO10
V–O,8,2.00,1.91–2.10,4,V2Si2O7
Cr–O,8,1.91,1.91–2.08,8,RbCrH8N2O8
Mn–O,8,2.32,2.28–2.35,27,CuMn3Te8O20
Fe–O,8,2.30,2.27–2.37,13,Ca3Fe7Si6O24
Co–O,8,2.27,2.15–2.35,5,Co2Sb2O7
Zn–O,8,2.28,2.25–2.31,9,Zn3Cu2Si3O12

---

## Lowest-energy products of mixtures of solids, 0 K

Sc2O3 + Mn: no products of lower energy found
YN + NdN: no products of lower energy found
RuBr3 + 3 Rb -> Ru + 3 RbBr   −1027 ± 13 kJ/mol

---

## LScO3, L = Nd, Eu, Gd, Dy and Ho, space group Pnma (No. 62) (±3 kJ/mol per atom)

| compound | a (Å) | b (Å) | c (Å) | volume per formula unit (Å³) | formation energy from the elements (kJ/mol) |
| --- | --- | --- | --- | --- | --- |
| NdScO3 | 5.763 | 7.964 | 5.553 | 63.7 | −1884 |
| EuScO3 | 5.741 | 7.915 | 5.489 | 62.4 | −1797 |
| GdScO3 | 5.735 | 7.901 | 5.463 | 61.9 | −1888 |
| DyScO3 | 5.705 | 7.890 | 5.418 | 61.0 | −1898 |
| HoScO3 | 5.694 | 7.881 | 5.397 | 60.5 | −1904 |

---

## Bond lengths by coordination number

bond	neighbours	average length, median (Å)	average length, middle 80% (Å)	crystals	example
Sc(III)–O	6	2.10	2.07–2.14	140	K3ScSi2O7
Y(III)–O	6	2.24	2.20–2.29	135	Na4YZrSi2PO12
La(III)–O	6	2.43	2.28–2.45	44	Na5La2Zr2SiP5O24

---

## Reaction energies between solids at 0 K

Sc2O3 + Y2Se3 = Sc2Se3 + Y2O3
Formation energies (kJ/mol): Sc2O3 −1922.5; Y2Se3 −1059.7; Sc2Se3 −950.3; Y2O3 −1923.9.
ΔE = 1×(−950.3) + 1×(−1923.9) − 1×(−1922.5) − 1×(−1059.7) ≈ 108 ± 30 kJ/mol

Li2S + 2 RbI = 2 LiI + Rb2S
Formation energies (kJ/mol): Li2S −447.1; RbI −333.5; LiI −272.1; Rb2S −350.8.
ΔE = 2×(−272.1) + 1×(−350.8) − 1×(−447.1) − 2×(−333.5) ≈ 219 ± 15 kJ/mol

---

2 Sc2O3 + 3 HfCl4 = 4 ScCl3 + 3 HfO2   -316 ± 40 kJ/mol
2 Cs2Te + HfF4 = 4 CsF + HfTe2   142 ± 30 kJ/mol

---

## Bond lengths by coordination number

- Sc(III)–O: neighbours 4, average length, median 1.96 Å, average length, middle 80% 1.94–2.00 Å, crystals 12, example La3ScO6
- Ti(III)–O: neighbours 4, average length, median 1.91 Å, average length, middle 80% 1.82–1.94 Å, crystals 21, example Ba3Sr5Ti8O20
- V(III)–O: neighbours 4, average length, median 1.90 Å, average length, middle 80% 1.88–1.92 Å, crystals 22, example K3MgVO4
- Cr(III)–O: neighbours 4, average length, median 1.89 Å, average length, middle 80% 1.86–1.92 Å, crystals 18, example Na5CrO4
- Mn(III)–O: neighbours 4, average length, median 1.90 Å, average length, middle 80% 1.87–2.01 Å, crystals 62, example Na2MgMn4O8
- Fe(III)–O: neighbours 4, average length, median 1.88 Å, average length, middle 80% 1.85–1.90 Å, crystals 253, example Rb3FeO3
- Co(III)–O: neighbours 4, average length, median 1.86 Å, average length, middle 80% 1.83–1.89 Å, crystals 93, example MgCo2O4
- Ni(III)–O: neighbours 4, average length, median 1.85 Å, average length, middle 80% 1.83–1.93 Å, crystals 46, example Li7NiO4F2
- Cu(III)–O: neighbours 4, average length, median 1.84 Å, average length, middle 80% 1.82–1.91 Å, crystals 61, example Zn3Cu2Si4O14

---

## Lowest-energy products of mixtures of solids, 0 K

Sc2O3 + Pt: no products of lower energy found
PbSe + MgSe: no products of lower energy found
BaSe + Yb2Se3: no products of lower energy found
BiCl3 + FeCl3: no products of lower energy found
GaF3 + Eu = Ga + EuF3   -4.91 ± 0.1 eV
Nb2O5 + Rh2O3 = 2 RhNbO4   -0.15 ± 0.2 eV

---

Sc2O3 + Rh2O3: no products of lower energy found

LiI + KI: no products of lower energy found

RbBr + LuBr3: no products of lower energy found

---

## Crystal structures (±5 kJ/mol per atom)

Li3Sc2P3O12
Space group P2_1/c (No. 14), 80 atoms in the conventional cell
Cell: a = 8.777 Å, b = 8.796 Å, c = 15.073 Å, β = 125.27 °
Li ×4 at 0.5104 0.7682 0.3175; neighbours 4 O at 1.91–2.02 Å
Li ×4 at 0.0969 0.2692 0.3196; neighbours 4 O at 1.92–2.01 Å
Li ×4 at 0.7335 0.9237 0.2866; neighbours 5 O at 1.93–2.40 Å
Sc ×4 at 0.6540 0.4569 0.3932; neighbours 6 O at 1.99–2.20 Å
Sc ×4 at 0.1459 0.9523 0.3896; neighbours 6 O at 1.99–2.16 Å
P ×4 at 0.0567 0.2426 0.5050; neighbours 4 O at 1.52–1.54 Å
P ×4 at 0.4523 0.1097 0.3485; neighbours 4 O at 1.52–1.55 Å
P ×4 at 0.2449 0.5945 0.3499; neighbours 4 O at 1.51–1.55 Å
O ×4 at 0.6182 0.0894 0.4659; neighbours 1 P at 1.52 Å, 1 Sc at 1.99 Å
O ×4 at 0.3158 0.5566 0.4652; neighbours 1 P at 1.51 Å, 1 Sc at 2.00 Å
O ×4 at 0.9611 0.8687 0.4232; neighbours 1 P at 1.53 Å, 1 Li at 1.93 Å, 1 Sc at 2.09 Å
O ×4 at 0.8890 0.3472 0.4428; neighbours 1 P at 1.52 Å, 1 Sc at 1.99 Å
O ×4 at 0.0769 0.1598 0.4231; neighbours 1 P at 1.53 Å, 1 Li at 1.92 Å, 1 Sc at 2.07 Å
O ×4 at 0.7605 0.6704 0.4174; neighbours 1 P at 1.54 Å, 1 Li at 2.00 Å, 1 Sc at 2.04 Å
O ×4 at 0.4019 0.5911 0.3326; neighbours 1 P at 1.54 Å, 2 Li at 1.91–2.08 Å, 1 Sc at 2.19 Å
O ×4 at 0.2679 0.1016 0.3373; neighbours 1 P at 1.53 Å, 1 Li at 2.01 Å, 1 Sc at 2.11 Å
O ×4 at 0.4667 0.2681 0.3086; neighbours 1 P at 1.55 Å, 2 Li at 2.02 Å, 1 Sc at 2.16 Å
O ×4 at 0.1509 0.7506 0.3171; neighbours 1 P at 1.53 Å, 1 Li at 1.96 Å, 1 Sc at 2.10 Å
O ×4 at 0.4600 0.9838 0.2797; neighbours 1 P at 1.54 Å, 2 Li at 1.96–2.40 Å, 1 Sc at 2.20 Å
O ×4 at 0.1081 0.4699 0.2721; neighbours 1 P at 1.55 Å, 2 Li at 1.93–2.07 Å, 1 Sc at 2.16 Å
Volume 237.6 Å³ per formula unit, formation energy −5884 kJ/mol

NdRhGe
Space group Pnma (No. 62), 12 atoms in the conventional cell
Cell: a = 7.245 Å, b = 4.413 Å, c = 7.231 Å
Nd ×4 at 0.0125 0.7500 0.1830; neighbours 6 Rh at 3.00–3.55 Å, 6 Ge at 3.09–3.35 Å, 6 Nd at 3.45–4.41 Å
Ge ×4 at 0.1996 0.7500 0.6063; neighbours 4 Rh at 2.51–2.60 Å, 6 Nd at 3.09–3.35 Å
Rh ×4 at 0.6453 0.2500 0.0701; neighbours 4 Ge at 2.51–2.60 Å, 6 Nd at 3.00–3.55 Å, 2 Rh at 3.21 Å
Volume 57.8 Å³ per formula unit, formation energy −283 kJ/mol

Sr4IrO6
Space group C2/c (No. 15), 44 atoms in the conventional cell
Cell: a = 9.671 Å, b = 9.675 Å, c = 6.875 Å, β = 90.42 °
Sr ×4 at 0.0000 0.7483 0.2500; neighbours 6 O at 2.44 Å
Sr ×8 at 0.8164 0.4326 0.1161; neighbours 8 O at 2.58–2.78 Å
Sr ×4 at 0.0000 0.8838 0.7500; neighbours 8 O at 2.58–2.75 Å
Ir ×4 at 0.7500 0.7500 0.0000; neighbours 6 O at 2.04–2.07 Å
O ×8 at 0.7577 0.3166 0.7853; neighbours 1 Ir at 2.07 Å, 5 Sr at 2.44–2.75 Å
O ×8 at 0.8637 0.0797 0.5715; neighbours 1 Ir at 2.04 Å, 5 Sr at 2.45–2.78 Å
O ×8 at 0.4280 0.8556 0.4412; neighbours 1 Ir at 2.04 Å, 5 Sr at 2.45–2.75 Å
Volume 160.8 Å³ per formula unit, formation energy −2714 kJ/mol